Reactions of solids, 0 K (computed, from a machine-learned potential)

Al2Se3 + La2Te3 → Al2Te3 + La2Se3
Formation energies (kcal/mol): Al2Se3 -122; La2Te3 -211; Al2Te3 -65; La2Se3 -266.
ΔE = 1×(-65) + 1×(-266) − 1×(-122) − 1×(-211) = 2 ± 7 kcal/mol

3 BeS + Nd2O3 → 3 BeO + Nd2S3
Formation energies (kcal/mol): BeS -61.6; Nd2O3 -431.8; BeO -146.0; Nd2S3 -279.2.
ΔE = 3×(-146.0) + 1×(-279.2) − 3×(-61.6) − 1×(-431.8) ≈ -101 ± 6 kcal/mol

3 MgBr2 + Al2Se3 → 3 MgSe + 2 AlBr3
Formation energies (kcal/mol): MgBr2 -122; Al2Se3 -122; MgSe -70; AlBr3 -119.
ΔE = 3×(-70) + 2×(-119) − 3×(-122) − 1×(-122) = 40 ± 10 kcal/mol

K2S + BeSe → K2Se + BeS
Formation energies (kcal/mol): K2S -87; BeSe -49; K2Se -89; BeS -62.
ΔE = 1×(-89) + 1×(-62) − 1×(-87) − 1×(-49) = -15 ± 3 kcal/mol

2 KF + SrCl2 → 2 KCl + SrF2
Formation energies (kcal/mol): KF -135.77; SrCl2 -200.15; KCl -104.42; SrF2 -294.42.
ΔE = 2×(-104.42) + 1×(-294.42) − 2×(-135.77) − 1×(-200.15) ≈ -32 ± 1.2 kcal/mol

Sc2Te3 + Lu2Se3 → Sc2Se3 + Lu2Te3
Formation energies (kcal/mol): Sc2Te3 -165; Lu2Se3 -244; Sc2Se3 -227; Lu2Te3 -182.
ΔE = 1×(-227) + 1×(-182) − 1×(-165) − 1×(-244) = 0 ± 7 kcal/mol

3 CaS + 2 GaCl3 → 3 CaCl2 + Ga2S3
Formation energies (kcal/mol): CaS -113.6; GaCl3 -124.8; CaCl2 -191.4; Ga2S3 -100.0.
ΔE = 3×(-191.4) + 1×(-100.0) − 3×(-113.6) − 2×(-124.8) ≈ -84 ± 7 kcal/mol

4 AlBr3 + Hf3N4 → 4 AlN + 3 HfBr4
Formation energies (kcal/mol): AlBr3 -118.9; Hf3N4 -284.7; AlN -75.2; HfBr4 -169.4.
ΔE = 4×(-75.2) + 3×(-169.4) − 4×(-118.9) − 1×(-284.7) ≈ -49 ± 18 kcal/mol

3 BaO + 2 YBr3 → 3 BaBr2 + Y2O3
Formation energies (kcal/mol): BaO -132.1; YBr3 -199.3; BaBr2 -178.6; Y2O3 -459.8.
ΔE = 3×(-178.6) + 1×(-459.8) − 3×(-132.1) − 2×(-199.3) ≈ -201 ± 5 kcal/mol

2 Li3N + Y2Se3 → 3 Li2Se + 2 YN
Formation energies (kcal/mol): Li3N -40.1; Y2Se3 -253.3; Li2Se -100.5; YN -88.9.
ΔE = 3×(-100.5) + 2×(-88.9) − 2×(-40.1) − 1×(-253.3) ≈ -146 ± 10 kcal/mol